Crystal structures of Mg6CrCO8 (calculated, ±2 kcal/mol)

a) Amm2, 153.1 Å³ per formula unit, energy above the lowest 11.7 kcal/mol
   Mg: 6 O at 2.08–2.34 Å
   Cr: 6 O at 2.02–2.08 Å
   C: 2 O at 1.35 Å
   O: 0 to 2 Cr at 2.02–2.08 Å, 4 to 6 Mg at 2.08–2.34 Å, 0 to 1 C at 1.35 Å
b) Amm2, 157.4 Å³ per formula unit, energy above the lowest 0.0 kcal/mol
   Mg: 5 to 6 O at 2.04–2.26 Å
   Cr: 4 O at 1.93–2.45 Å
   C: 2 O at 1.30 Å
   O: 0 to 6 Mg at 2.04–2.26 Å, 0 to 1 Cr at 1.93–2.45 Å, 0 to 1 C at 1.30 Å